# Mixtures of solids and their lowest-energy products at 0 K (computed)

RuO2 + MnO2: no products of lower energy found
Ce2O3 + K: no products of lower energy found
HoF3 + Hg: no products of lower energy found

* * *

# Crystal structures of RuO4 (±0.8 kcal/mol)

a) C2/c, 74.1 Å³ per formula unit, energy above the lowest 0.1 kcal/mol
   Ru: 4 O at 1.69 Å
   O: 1 Ru at 1.69 Å
   O: 1 Ru at 1.69 Å
b) P-43n, 74.0 Å³ per formula unit, energy above the lowest 0.0 kcal/mol
   Ru: 4 O at 1.69 Å
   Ru: 4 O at 1.69 Å
   O: 1 Ru at 1.69 Å
   O: 1 Ru at 1.69 Å